Relaxed crystal structure (calculated, from a machine-learned potential, ±0.05 eV/atom)

### SmCr2Fe10
Space group Immm (No. 71), 26 atoms in the conventional cell
Cell: a = 4.712 Å, b = 8.439 Å, c = 8.484 Å
Sm ×2 at 0.5000 0.0000 0.0000; neighbours 18 Fe at 3.01–3.22 Å, 2 Cr at 3.13 Å, 2 Sm at 4.71 Å
Cr ×4 at 0.5000 0.0000 0.3688; neighbours 1 Cr at 2.23 Å, 12 Fe at 2.59–2.87 Å, 1 Sm at 3.13 Å
Fe ×8 at 0.7500 0.7500 0.7500; neighbours 8 Fe at 2.36–2.59 Å, 2 Cr at 2.62 Å, 2 Sm at 3.22 Å
Fe ×4 at 0.5000 0.7226 0.5000; neighbours 8 Fe at 2.44–2.72 Å, 2 Cr at 2.59 Å, 2 Sm at 3.01 Å
Fe ×4 at 0.0000 0.0000 0.7688; neighbours 8 Fe at 2.42–2.72 Å, 2 Cr at 2.63 Å, 2 Sm at 3.07 Å
Fe ×4 at 0.0000 0.1414 0.5000; neighbours 9 Fe at 2.39–2.62 Å, 4 Cr at 2.87 Å, 1 Sm at 3.03 Å
Volume 168.7 Å³ per formula unit, formation energy 0.073 eV/atom